# Crystal structures (calculated, ±0.03 eV per atom)

Sr3Cu2Sc2S2O5
Space group I4/mmm (No. 139), 28 atoms in the conventional cell
Cell: a = 4.061 Å, c = 25.719 Å
Sr ×2 at 0.5000 0.5000 0.0000; neighbours 12 O at 2.87–3.02 Å
Sr ×4 at 0.0000 0.0000 0.6445; neighbours 4 O at 2.52 Å, 4 S at 3.18 Å
Sc ×4 at 0.0000 0.0000 0.9231; neighbours 5 O at 1.98–2.05 Å, 1 S at 3.11 Å
Cu ×4 at 0.5000 0.0000 0.7500; neighbours 4 S at 2.43 Å
S ×4 at 0.0000 0.0000 0.8021; neighbours 4 Cu at 2.43 Å, 1 Sc at 3.11 Å, 4 Sr at 3.18 Å
O ×2 at 0.0000 0.0000 0.0000; neighbours 2 Sc at 1.98 Å, 4 Sr at 2.87 Å
O ×8 at 0.5000 0.0000 0.9132; neighbours 2 Sc at 2.05 Å, 4 Sr at 2.52–3.02 Å
Volume 212.0 Å³ per formula unit, formation energy -38.56 eV per formula unit

SrCuSO
Space group I4/mmm (No. 139), 16 atoms in the conventional cell
Cell: a = 3.816 Å, c = 18.792 Å
Sr ×4 at 0.0000 0.0000 0.5847; neighbours 4 O at 2.49 Å, 4 S at 3.19 Å
Cu ×4 at 0.0000 0.5000 0.7500; neighbours 4 S at 2.37 Å
S ×4 at 0.0000 0.0000 0.8251; neighbours 4 Cu at 2.37 Å, 4 Sr at 3.19 Å
O ×4 at 0.0000 0.5000 0.5000; neighbours 4 Sr at 2.49 Å
Volume 68.4 Å³ per formula unit, formation energy -5.48 eV per formula unit

Sr2CuSO2
Space group P4/mmm (No. 123), 6 atoms in the conventional cell
Cell: a = 3.863 Å, c = 6.729 Å
Sr ×2 at 0.0000 0.0000 0.2485; neighbours 4 O at 2.55 Å, 4 S at 3.21 Å
Cu ×1 at 0.5000 0.5000 0.0000; neighbours 4 O at 1.93 Å
S ×1 at 0.5000 0.5000 0.5000; neighbours 8 Sr at 3.21 Å
O ×2 at 0.0000 0.5000 0.0000; neighbours 2 Cu at 1.93 Å, 4 Sr at 2.55 Å
Volume 100.4 Å³ per formula unit, formation energy -12.83 eV per formula unit
Same arrangement of atoms: Sr2CuSeO2

Sr2ZnCu2S2O2
Space group I4/mmm (No. 139), 18 atoms in the conventional cell
Cell: a = 3.992 Å, c = 17.593 Å
Sr ×4 at 0.5000 0.5000 0.0917; neighbours 4 O at 2.57 Å, 4 S at 3.16 Å
Zn ×2 at 0.0000 0.0000 0.0000; neighbours 4 O at 2.00 Å
Cu ×4 at 0.5000 0.0000 0.2500; neighbours 4 S at 2.42 Å
S ×4 at 0.5000 0.5000 0.3281; neighbours 4 Cu at 2.42 Å, 4 Sr at 3.16 Å
O ×4 at 0.0000 0.5000 0.5000; neighbours 2 Zn at 2.00 Å, 4 Sr at 2.57 Å
Volume 140.1 Å³ per formula unit, formation energy -15.80 eV per formula unit